## Relaxed crystal structures (computed, ±3 kJ/mol per atom)

Ca2Al3Si3O13
Space group P2_1/m (No. 11), 42 atoms in the conventional cell
Cell: a = 8.773 Å, b = 5.575 Å, c = 10.063 Å, β = 114.93 °
Ca ×2 at 0.6101 0.2500 0.8564; neighbours 10 O at 2.28–3.06 Å
Ca ×2 at 0.1609 0.2500 0.5749; neighbours 10 O at 2.21–3.01 Å
Al ×2 at 0.0000 0.0000 0.0000; neighbours 6 O at 1.82–1.96 Å
Al ×2 at 0.9364 0.2500 0.2263; neighbours 6 O at 1.81–2.20 Å
Al ×2 at 0.5000 0.0000 0.5000; neighbours 6 O at 1.82–1.93 Å
Si ×2 at 0.5867 0.2500 0.2677; neighbours 4 O at 1.60–1.64 Å
Si ×2 at 0.8674 0.2500 0.6816; neighbours 4 O at 1.63–1.65 Å
Si ×2 at 0.2907 0.2500 0.9468; neighbours 4 O at 1.56–1.64 Å
O ×2 at 0.0698 0.2500 0.1285; neighbours 3 Al at 1.82 Å
O ×2 at 0.3330 0.2500 0.8106; neighbours 1 Si at 1.56 Å, 2 Ca at 2.21–2.28 Å
O ×4 at 0.1912 0.0043 0.9533; neighbours 1 Si at 1.64 Å, 2 Al at 1.92–2.20 Å, 1 Ca at 2.43 Å
O ×2 at 0.7813 0.2500 0.3010; neighbours 1 Si at 1.60 Å, 1 Al at 1.81 Å, 2 Ca at 3.01 Å
O ×2 at 0.8928 0.2500 0.8536; neighbours 1 Si at 1.65 Å, 2 Al at 1.96 Å, 1 Ca at 2.49 Å
O ×4 at 0.5291 0.0176 0.3318; neighbours 1 Si at 1.62 Å, 1 Al at 1.82 Å, 2 Ca at 2.31–2.89 Å
O ×4 at 0.9568 0.0150 0.6479; neighbours 1 Si at 1.63 Å, 1 Al at 1.91 Å, 2 Ca at 2.51–2.56 Å
O ×2 at 0.3462 0.2500 0.4509; neighbours 2 Al at 1.86 Å, 1 Ca at 2.43 Å
O ×2 at 0.4736 0.2500 0.0900; neighbours 2 Si at 1.64 Å, 3 Ca at 2.99–3.06 Å
O ×2 at 0.6645 0.2500 0.5848; neighbours 1 Si at 1.63 Å, 2 Al at 1.93 Å, 1 Ca at 2.97 Å
Volume 223.2 Å³ per formula unit, formation energy -6628 kJ/mol

CaAl2Si3O13
Space group Cc (No. 9), 76 atoms in the conventional cell
Cell: a = 6.584 Å, b = 18.346 Å, c = 9.320 Å, β = 106.03 °
Ca ×4 at 0.4533 0.5761 0.4497; neighbours 6 O at 2.20–2.98 Å
Al ×4 at 0.5909 0.7765 0.4076; neighbours 4 O at 1.73–1.76 Å
Al ×4 at 0.1501 0.5302 0.0522; neighbours 4 O at 1.73–1.80 Å
Si ×4 at 0.2182 0.8764 0.4682; neighbours 4 O at 1.56–1.70 Å
Si ×4 at 0.7805 0.9060 0.2744; neighbours 4 O at 1.58–1.64 Å
Si ×4 at 0.4291 0.6642 0.1697; neighbours 4 O at 1.58–1.64 Å
O ×4 at 0.2966 0.7267 0.0698; neighbours 1 Si at 1.58 Å, 1 Al at 1.73 Å
O ×4 at 0.5270 0.6871 0.3433; neighbours 1 Si at 1.62 Å, 1 Al at 1.76 Å, 1 Ca at 2.37 Å
O ×4 at 0.2897 0.5919 0.1851; neighbours 1 Si at 1.64 Å, 1 Al at 1.74 Å, 1 Ca at 2.42 Å
O ×4 at 0.8699 0.5474 0.0095; neighbours 1 O at 1.47 Å, 1 Si at 1.70 Å, 1 Al at 1.80 Å
O ×4 at 0.7311 0.9425 0.1098; neighbours 1 Si at 1.62 Å, 1 Al at 1.73 Å, 1 Ca at 2.39 Å
O ×4 at 0.7367 0.9665 0.3912; neighbours 1 Si at 1.63 Å, 1 Al at 1.75 Å, 1 Ca at 2.44 Å
O ×4 at 0.0375 0.8941 0.3165; neighbours 2 Si at 1.61–1.64 Å
O ×4 at 0.6621 0.8317 0.2785; neighbours 1 Si at 1.58 Å, 1 Al at 1.73 Å
O ×4 at 0.6200 0.6357 0.1050; neighbours 2 Si at 1.60–1.62 Å
O ×4 at 0.3785 0.8165 0.4517; neighbours 1 Si at 1.56 Å, 1 Al at 1.73 Å
O ×4 at 0.0657 0.6673 0.3972; neighbours 1 O at 1.21 Å, 1 Ca at 2.98 Å
O ×4 at 0.2532 0.9829 0.0355; neighbours 1 O at 1.47 Å, 1 Ca at 2.20 Å
O ×4 at 0.0051 0.7153 0.3072; neighbours 1 O at 1.21 Å
Volume 270.5 Å³ per formula unit, formation energy -4918 kJ/mol